## Crystal structures (calculated, from a machine-learned potential, ±0.05 eV/atom)

RbNaO3
Space group Cm (No. 8), 10 atoms in the conventional cell
Cell: a = 7.176 Å, b = 5.595 Å, c = 4.224 Å, β = 102.06 °
Rb ×2 at 0.5004 0.5000 0.8743
Na ×2 at 0.9120 0.5000 0.4355
O ×4 at 0.1824 0.7152 0.4544
O ×2 at 0.2233 0.5000 0.2812
Volume 82.9 Å³ per formula unit, formation energy -1.003 eV/atom

MgPr2Tl
Space group Fm-3m (No. 225), 16 atoms in the conventional cell
Cell: a = 7.702 Å
Pr ×8 at 0.2500 0.7500 0.2500
Mg ×4 at 0.0000 0.0000 0.0000
Tl ×4 at 0.5000 0.5000 0.5000
Volume 114.2 Å³ per formula unit, formation energy -0.364 eV/atom
Same arrangement of atoms: MgSm2Al, Dy2HgTl, Y2PtAu, MgTm2Cd